Crystal structures (calculated, from a machine-learned potential, ±5 kJ/mol per atom)

### CaPrZn2
Space group Fm-3m (No. 225), 16 atoms in the conventional cell
Cell: a = 7.328 Å
Ca ×4 at 0.0000 0.5000 0.0000; neighbours 8 Zn at 3.17 Å, 6 Pr at 3.66 Å
Pr ×4 at 0.0000 0.0000 0.0000; neighbours 8 Zn at 3.17 Å, 6 Ca at 3.66 Å
Zn ×8 at 0.2500 0.2500 0.2500; neighbours 4 Pr at 3.17 Å, 4 Ca at 3.17 Å
Volume 98.4 Å³ per formula unit, formation energy -106 kJ/mol

### CeIrIn
Space group P-62m (No. 189), 9 atoms in the conventional cell
Cell: a = 7.505 Å, c = 4.028 Å
Ce ×3 at 0.4125 0.4125 0.5000; neighbours 5 Ir at 3.03–3.10 Å, 6 In at 3.24–3.37 Å, 6 Ce at 3.92–4.03 Å
In ×3 at 0.0000 0.2494 0.0000; neighbours 4 Ir at 2.75–2.87 Å, 6 Ce at 3.24–3.37 Å, 2 In at 3.24 Å
Ir ×1 at 0.0000 0.0000 0.5000; neighbours 6 In at 2.75 Å, 3 Ce at 3.10 Å
Ir ×2 at 0.3333 0.6667 0.0000; neighbours 3 In at 2.87 Å, 6 Ce at 3.03 Å
Volume 65.5 Å³ per formula unit, formation energy -221 kJ/mol


Crystal structures (±0.05 eV per atom)

### Sr2Ca14Mn14Al2O45
Space group P1 (No. 1), 154 atoms in the conventional cell
Cell: a = 10.605 Å, b = 10.627 Å, c = 14.908 Å, α = 90.00 °, β = 90.07 °, γ = 90.55 °
Sr: neighbours 10 to 12 O at 2.37–3.20 Å
Ca: neighbours 9 to 12 O at 2.25–3.15 Å
Mn: neighbours 4 to 6 O at 1.82–2.07 Å
Al: neighbours 5 O at 1.74–2.02 Å
O: neighbours 1 to 2 Mn at 1.82–2.07 Å, 1 to 4 Ca at 2.25–3.15 Å, 0 to 3 Sr at 2.37–3.20 Å, 0 to 1 Al at 1.74–2.02 Å
Volume 840.1 Å³ per formula unit, formation energy −202.32 eV per formula unit

### Mg14NiSn
Space group P-6m2 (No. 187), 16 atoms in the conventional cell
Cell: a = 6.259 Å, c = 10.005 Å
Mg ×3 at 0.9939 0.4970 0.0000; neighbours 10 Mg at 3.00–3.19 Å, 2 Ni at 3.13 Å
Mg ×3 at 0.0013 0.5007 0.5000; neighbours 10 Mg at 3.07–3.21 Å, 2 Sn at 3.13 Å
Mg ×6 at 0.1622 0.8378 0.2367; neighbours 1 Ni at 2.95 Å, 10 Mg at 3.00–3.21 Å, 1 Sn at 3.17 Å
Mg ×2 at 0.6667 0.3333 0.2523; neighbours 12 Mg at 3.07–3.13 Å
Ni ×1 at 0.0000 0.0000 0.0000; neighbours 12 Mg at 2.95–3.13 Å
Sn ×1 at 0.0000 0.0000 0.5000; neighbours 12 Mg at 3.13–3.17 Å
Volume 339.4 Å³ per formula unit, formation energy −0.11 eV per formula unit

### CaSbF5
Space group Cc (No. 9), 28 atoms in the conventional cell
Cell: a = 8.448 Å, b = 6.840 Å, c = 8.383 Å, β = 108.48 °
Ca ×4 at 0.4897 0.9958 0.2816; neighbours 6 F at 2.23–2.36 Å
Sb ×4 at 0.4767 0.4568 0.0071; neighbours 5 F at 1.97–2.30 Å
F ×4 at 0.5435 0.3422 0.8231; neighbours 1 Sb at 1.97 Å, 1 Ca at 2.36 Å
F ×4 at 0.2281 0.0762 0.6288; neighbours 1 Sb at 2.06 Å, 1 Ca at 2.23 Å
F ×4 at 0.7593 0.0034 0.8029; neighbours 1 Sb at 2.10 Å, 1 Ca at 2.23 Å
F ×4 at 0.5407 0.7148 0.9262; neighbours 1 Sb at 2.02 Å, 1 Ca at 2.29 Å
F ×4 at 0.4675 0.8780 0.5269; neighbours 2 Ca at 2.25–2.27 Å, 1 Sb at 2.30 Å
Volume 114.9 Å³ per formula unit, formation energy −21.93 eV per formula unit